## Relaxed crystal structures (calculated, from a machine-learned potential, ±3 kJ/mol per atom)

### NaNdTi2O6
Space group Pmn2_1 (No. 31), 20 atoms in the conventional cell
Cell: a = 7.631 Å, b = 5.459 Å, c = 5.366 Å
Na ×2 at 0.5000 0.7732 0.5012; neighbours 9 O at 2.32–2.96 Å
Nd ×2 at 0.5000 0.2981 0.0110; neighbours 12 O at 2.36–3.33 Å
Ti ×4 at 0.2476 0.2395 0.5129; neighbours 6 O at 1.87–2.07 Å
O ×4 at 0.2834 0.5367 0.2783; neighbours 2 Ti at 1.89–2.07 Å, 1 Na at 2.41 Å, 2 Nd at 2.55–2.66 Å
O ×4 at 0.7119 0.0445 0.2017; neighbours 2 Ti at 1.87–2.00 Å, 2 Nd at 2.36–3.33 Å, 2 Na at 2.64–2.72 Å
O ×2 at 0.5000 0.2350 0.5703; neighbours 2 Ti at 1.95 Å, 2 Nd at 2.39–3.02 Å, 2 Na at 2.55–2.96 Å
O ×2 at 0.5000 0.7346 0.9314; neighbours 2 Ti at 1.94 Å, 1 Na at 2.32 Å, 2 Nd at 2.42–3.11 Å
Volume 111.8 Å³ per formula unit, formation energy -3187 kJ/mol

### NaNdTiO4
Space group P4/nmm (No. 129), 14 atoms in the conventional cell, origin choice 2
Cell: a = 3.721 Å, c = 12.841 Å
Na ×2 at 0.2500 0.2500 0.5840; neighbours 9 O at 2.28–2.99 Å
Nd ×2 at 0.7500 0.7500 0.1079; neighbours 9 O at 2.28–2.68 Å
Ti ×2 at 0.2500 0.2500 0.2708; neighbours 6 O at 1.74–2.58 Å
O ×2 at 0.7500 0.7500 0.9304; neighbours 5 Nd at 2.28–2.68 Å, 1 Ti at 2.58 Å
O ×2 at 0.7500 0.7500 0.5936; neighbours 1 Ti at 1.74 Å, 5 Na at 2.28–2.63 Å
O ×4 at 0.7500 0.2500 0.2336; neighbours 2 Ti at 1.92 Å, 2 Nd at 2.46 Å, 2 Na at 2.99 Å
Volume 88.9 Å³ per formula unit, formation energy -2199 kJ/mol

### NaNdV4O12
Space group P1 (No. 1), 18 atoms in the conventional cell
Cell: a = 5.146 Å, b = 5.152 Å, c = 8.158 Å, α = 89.36 °, β = 89.96 °, γ = 85.39 °
Na ×1 at 0.4929 0.4725 0.9832; neighbours 11 O at 2.24–3.04 Å
Nd ×1 at 0.0102 0.0121 0.4764; neighbours 11 O at 2.34–3.07 Å
V ×1 at 0.9823 0.4920 0.2123; neighbours 6 O at 1.63–2.52 Å
V ×1 at 0.0199 0.5214 0.7264; neighbours 6 O at 1.69–2.34 Å
V ×1 at 0.4825 0.9794 0.2148; neighbours 6 O at 1.63–2.52 Å
V ×1 at 0.5336 0.9959 0.7309; neighbours 6 O at 1.67–2.34 Å
O ×1 at 0.7862 0.1773 0.7509; neighbours 2 V at 1.67–2.23 Å, 1 Nd at 2.64 Å, 1 Na at 2.81 Å
O ×1 at 0.7361 0.3007 0.2470; neighbours 2 V at 1.69–2.21 Å, 1 Na at 2.60 Å, 1 Nd at 2.70 Å
O ×1 at 0.2927 0.7379 0.2668; neighbours 2 V at 1.69–2.17 Å, 1 Nd at 2.60 Å, 1 Na at 2.85 Å
O ×1 at 0.1752 0.7983 0.7328; neighbours 2 V at 1.69–2.18 Å, 1 Nd at 2.47 Å, 1 Na at 3.03 Å
O ×1 at 0.2418 0.2429 0.2839; neighbours 2 V at 1.85 Å, 1 Nd at 2.34 Å, 1 Na at 3.04 Å
O ×1 at 0.2707 0.2804 0.7595; neighbours 2 V at 1.74–1.93 Å, 1 Na at 2.42 Å, 1 Nd at 3.07 Å
O ×1 at 0.8059 0.8121 0.2604; neighbours 2 V at 1.85–1.86 Å, 1 Nd at 2.34 Å
O ×1 at 0.6868 0.6865 0.7821; neighbours 2 V at 1.77–1.91 Å, 1 Na at 2.24 Å
O ×1 at 0.9714 0.5075 0.5215; neighbours 2 V at 1.69–2.52 Å, 2 Nd at 2.57–2.65 Å
O ×1 at 0.0151 0.5015 0.0134; neighbours 2 V at 1.63–2.34 Å, 2 Na at 2.46–2.71 Å
O ×1 at 0.5231 0.9857 0.5231; neighbours 2 V at 1.70–2.52 Å, 2 Nd at 2.55–2.66 Å
O ×1 at 0.4736 0.9959 0.0147; neighbours 2 V at 1.63–2.34 Å, 2 Na at 2.48–2.71 Å
Volume 215.6 Å³ per formula unit, formation energy -4406 kJ/mol